Lowest-energy products of mixtures of solids, 0 K (calculated, machine-learned potential)

ScI3 + Rh: no products of lower energy found
Yb2Se3 + Gd = GdSe + 2 YbSe   -292 ± 20 kJ/mol
CeO2 + Er2O3: no products of lower energy found
ErF3 + Th: no products of lower energy found
3 MnI2 + 2 Ac = 3 Mn + 2 AcI3   -501 ± 20 kJ/mol
Tc2O7 + 7 Cd = 2 Tc + 7 CdO   -738 ± 30 kJ/mol
AlBr3 + Dy = Al + DyBr3   -289 ± 10 kJ/mol
2 Ag2O + Zr = 4 Ag + ZrO2   -1030 ± 13 kJ/mol
In2Se3 + 2 Tm = 2 In + Tm2Se3   -711 ± 30 kJ/mol
CeS2 + Gd = CeS + GdS   -289 ± 13 kJ/mol

* * *

PuO2 + 4 Li → Pu + 2 Li2O
Formation energies (kcal/mol): PuO2 -250; Li 0; Pu 0; Li2O -144.
ΔE = 1×(0) + 2×(-144) − 1×(-250) − 4×(0) = -38 ± 3 kcal/mol

MnO2 + CO2: no products of lower energy found

2 LuF3 + 3 Ba → 2 Lu + 3 BaF2
Formation energies (kcal/mol): LuF3 -402; Ba 0; Lu 0; BaF2 -290.
ΔE = 2×(0) + 3×(-290) − 2×(-402) − 3×(0) = -66 ± 5 kcal/mol

Nd2Se3 + Al: no products of lower energy found

Dy2Te3 + Er2Te3: no products of lower energy found

ThF4 + Pt: no products of lower energy found

PmBr3 + WBr4: no products of lower energy found

WF6 + 2 Mo → W + 2 MoF3
Formation energies (kcal/mol): WF6 -429; Mo 0; W 0; MoF3 -221.
ΔE = 1×(0) + 2×(-221) − 1×(-429) − 2×(0) = -13 ± 4 kcal/mol

3 SrO + 2 Y → 3 Sr + Y2O3
Formation energies (kcal/mol): SrO -141.77; Y 0.00; Sr 0.00; Y2O3 -459.83.
ΔE = 3×(0.00) + 1×(-459.83) − 3×(-141.77) − 2×(0.00) ≈ -35 ± 4 kcal/mol

Sc2Te3 + Sn: no products of lower energy found